# Polymorphs of CrP2O7 (computed, ±7 meV/atom)

A) P2_1/c, 121.3 Å³ per formula unit, energy above the lowest 8 meV/atom; a = 8.274 Å, b = 4.852 Å, c = 13.329 Å, β = 114.9 °
   Cr: 6 O at 1.84–1.92 Å
   P: 4 O at 1.51–1.58 Å
   O: 1 to 2 P at 1.51–1.58 Å, 0 to 1 Cr at 1.84–1.92 Å
B) P2_1/c, 119.4 Å³ per formula unit, energy above the lowest 0 meV/atom; a = 7.041 Å, b = 7.910 Å, c = 9.137 Å, β = 110.2 °
   Cr: 6 O at 1.82–1.94 Å
   P: 4 O at 1.49–1.59 Å
   O: 1 to 2 P at 1.49–1.59 Å, 0 to 1 Cr at 1.82–1.94 Å
C) P2_1, 120.9 Å³ per formula unit, energy above the lowest 1 meV/atom; a = 4.691 Å, b = 7.813 Å, c = 6.876 Å, β = 106.3 °
   Cr: 6 O at 1.84–1.93 Å
   P: 4 O at 1.49–1.59 Å
   O: 1 to 2 P at 1.49–1.59 Å, 0 to 1 Cr at 1.84–1.93 Å
D) C2/c, 111.4 Å³ per formula unit, energy above the lowest 16 meV/atom; a = 9.388 Å, b = 7.942 Å, c = 12.780 Å, β = 110.7 °
   Cr: 6 O at 1.84–1.92 Å
   P: 4 O at 1.50–1.59 Å
   O: 1 to 2 P at 1.50–1.59 Å, 0 to 1 Cr at 1.84–1.92 Å

# Polymorphs of CrP2O8 (±7 kJ/mol)

a) P2_1/c, 153.0 Å³ per formula unit, energy above the lowest 0.0 kJ/mol; a = 4.729 Å, b = 7.969 Å, c = 16.234 Å, β = 90.2 °
   Cr: 6 O at 1.56–2.03 Å
   P: 4 O at 1.49–1.62 Å
   O: 0 to 1 O at 1.47 Å, 0 to 2 P at 1.49–1.62 Å, 0 to 1 Cr at 1.56–2.03 Å
b) C2/c, 135.7 Å³ per formula unit, energy above the lowest 80.1 kJ/mol; a = 8.933 Å, b = 4.789 Å, c = 13.223 Å, β = 106.4 °
   Cr: 6 O at 1.86–1.92 Å
   P: 4 O at 1.50–1.62 Å
   O: 1 P at 1.50–1.62 Å, 0 to 1 Cr at 1.86–1.92 Å, 0 to 1 O at 1.47 Å

# Polymorphs of CrP5O15 (±14 kJ/mol)

A) Pc, 312.6 Å³ per formula unit, energy above the lowest 10.9 kJ/mol; a = 5.002 Å, b = 10.532 Å, c = 12.619 Å, β = 109.9 °
   Cr: 6 O at 1.95–1.98 Å
   P: 4 O at 1.44–1.61 Å
   O: 0 to 1 O at 1.47 Å, 1 to 2 P at 1.44–1.61 Å, 0 to 1 Cr at 1.95–1.98 Å

B) P2_1/m, 284.7 Å³ per formula unit, energy above the lowest 155.9 kJ/mol; a = 5.015 Å, b = 13.329 Å, c = 8.730 Å, β = 102.6 °
   Cr: 6 O at 1.83–1.93 Å
   P: 4 O at 1.44–1.63 Å
   O: 1 to 2 P at 1.44–1.63 Å, 0 to 1 Cr at 1.83–1.93 Å

C) P1, 285.0 Å³ per formula unit, energy above the lowest 0.0 kJ/mol; a = 5.018 Å, b = 9.806 Å, c = 11.899 Å, α = 87.5 °, β = 85.7 °, γ = 77.6 °
   Cr: 6 O at 1.95 Å
   P: 4 O at 1.44–1.62 Å
   O: 1 to 2 P at 1.44–1.62 Å, 0 to 1 Cr at 1.95 Å, 0 to 1 O at 1.46 Å

# Polymorphs of CrPO4 (±7 meV/atom)

a) Cmcm, 60.9 Å³ per formula unit, relative energy 0 meV/atom
   Cr: 6 O at 1.92–2.02 Å
   P: 4 O at 1.50–1.57 Å
   O: 1 P at 1.50–1.57 Å, 1 to 2 Cr at 1.92–2.02 Å

b) P-1, 77.8 Å³ per formula unit, relative energy 112 meV/atom
   Cr: 6 O at 1.88–2.44 Å
   P: 4 O at 1.49–1.61 Å
   O: 1 P at 1.49–1.61 Å, 1 to 2 Cr at 1.88–2.44 Å

c) Pnma, 62.2 Å³ per formula unit, relative energy 12 meV/atom
   Cr: 6 O at 1.91–2.08 Å
   P: 4 O at 1.50–1.57 Å
   O: 1 P at 1.50–1.57 Å, 1 to 2 Cr at 1.91–2.08 Å

d) P31c, 68.9 Å³ per formula unit, relative energy 252 meV/atom
   Cr: 5 O at 1.84–2.12 Å
   P: 4 O at 1.46–1.63 Å
   O: 1 P at 1.46–1.63 Å, 0 to 3 Cr at 1.84–2.12 Å

# Polymorphs of CrReO4

1) Cmcm, 60.9 Å³ per formula unit, energy above the lowest 5 meV/atom; a = 5.672 Å, b = 13.340 Å, c = 6.440 Å
   Cr (0.000, 0.382, 0.250): 6 O at 1.94–1.98 Å
   Cr (0.500, 0.634, 0.750): 6 O at 1.92–1.98 Å
   Re (0.276, 0.624, 0.250): 6 O at 1.91–2.00 Å, 1 Re at 2.54 Å
   O (0.500, 0.782, 0.750): 1 Cr at 1.98 Å, 2 Re at 2.00 Å
   O (0.000, 0.530, 0.250): 1 Cr at 1.98 Å, 2 Re at 2.00 Å
   O (0.000, 0.763, 0.750): 1 Cr at 1.94 Å, 2 Re at 1.97 Å
   O (0.500, 0.513, 0.250): 2 Re at 1.96 Å, 1 Cr at 1.96 Å
   O (0.255, 0.625, 0.955): 1 Re at 1.91 Å, 2 Cr at 1.92–1.96 Å

2) C2/m, 60.8 Å³ per formula unit, energy above the lowest 0 meV/atom; a = 9.229 Å, b = 5.670 Å, c = 4.653 Å, β = 92.1 °
   Cr (0.737, 0.000, 0.508): 6 O at 1.93–1.98 Å
   Re (0.500, 0.278, 0.000): 6 O at 1.90–2.01 Å, 1 Re at 2.52 Å
   O (0.407, 0.000, 0.187): 1 Cr at 1.98 Å, 2 Re at 2.01 Å
   O (0.117, 0.000, 0.785): 1 Cr at 1.95 Å, 2 Re at 1.96 Å
   O (0.354, 0.739, 0.701): 1 Re at 1.90 Å, 2 Cr at 1.93 Å

3) Cmmm, 61.7 Å³ per formula unit, energy above the lowest 54 meV/atom; a = 6.388 Å, b = 6.613 Å, c = 2.920 Å
   Cr (0.500, 0.000, 0.000): 6 O at 1.95 Å
   Re (0.000, 0.000, 0.500): 6 O at 1.90–1.99 Å
   O (0.500, 0.296, 0.000): 1 Cr at 1.96 Å, 2 Re at 1.99 Å
   O (0.297, 0.000, 0.500): 1 Re at 1.90 Å, 2 Cr at 1.95 Å

# Polymorphs of CrRh2Ga (±3 kJ/mol)

A) Cm, 54.1 Å³ per formula unit, energy above the lowest 44.8 kJ/mol; a = 9.044 Å, b = 2.841 Å, c = 4.387 Å, β = 106.3 °
   Cr (0.001, 0.000, 0.949): 7 Rh at 2.55–2.62 Å, 4 Ga at 2.75–3.09 Å, 2 Cr at 2.84 Å
   Ga (0.750, 0.000, 0.302): 7 Rh at 2.53–2.62 Å, 4 Cr at 2.75–3.09 Å, 2 Ga at 2.84 Å
   Rh (0.757, 0.500, 0.808): 3 Cr at 2.55 Å, 4 Ga at 2.61 Å, 6 Rh at 2.84–3.01 Å
   Rh (0.992, 0.500, 0.441): 3 Ga at 2.53–2.57 Å, 4 Cr at 2.61–2.62 Å, 6 Rh at 2.84–3.01 Å
B) Fm-3m, 53.9 Å³ per formula unit, energy above the lowest 0.0 kJ/mol; a = 5.995 Å
   Cr (0.000, 0.000, 0.500): 8 Rh at 2.60 Å, 6 Ga at 3.00 Å
   Ga (0.500, 0.500, 0.000): 8 Rh at 2.60 Å, 6 Cr at 3.00 Å
   Rh (0.250, 0.750, 0.750): 4 Cr at 2.60 Å, 4 Ga at 2.60 Å, 6 Rh at 3.00 Å